# Relaxed crystal structures (calculated, machine-learned potential, ±0.05 eV/atom)

### Na10Ca4Hf4Si5S7O48
Space group P1 (No. 1), 234 atoms in the conventional cell
Cell: a = 8.985 Å, b = 15.626 Å, c = 22.804 Å, α = 89.56 °, β = 89.83 °, γ = 89.02 °
Na: neighbours 5 to 8 O at 2.16–3.04 Å
Ca: neighbours 6 O at 2.13–2.52 Å
Hf: neighbours 6 to 7 O at 1.91–2.65 Å
Si: neighbours 4 O at 1.57–1.70 Å
S: neighbours 4 O at 1.43–1.52 Å
O: neighbours 0 to 1 Si at 1.57–1.70 Å, 0 to 1 Ca at 2.13–2.52 Å, 0 to 3 Na at 2.16–3.04 Å, 0 to 1 Hf at 1.91–2.65 Å, 0 to 1 S at 1.43–1.52 Å
Volume 1067.1 Å³ per formula unit, formation energy -2.589 eV/atom

### LaScRu2
Space group Amm2 (No. 38), 8 atoms in the conventional cell
Cell: a = 4.277 Å, b = 4.248 Å, c = 9.912 Å
La ×2 at 0.5000 0.5000 0.7787; neighbours 7 Ru at 2.83–3.20 Å, 6 Sc at 3.60–3.65 Å, 4 La at 4.25–4.28 Å
Sc ×2 at 0.0000 0.5000 0.4864; neighbours 7 Ru at 2.80–3.13 Å, 6 La at 3.60–3.65 Å, 2 Sc at 4.25 Å
Ru ×2 at 0.0000 0.0000 0.6704; neighbours 2 Ru at 2.38 Å, 3 Sc at 2.80–3.13 Å, 4 La at 3.20 Å
Ru ×2 at 0.5000 0.0000 0.5645; neighbours 2 Ru at 2.38 Å, 3 La at 2.83–3.00 Å, 4 Sc at 3.11 Å
Volume 90.0 Å³ per formula unit, formation energy -0.016 eV/atom

### NiO2
Space group Imma (No. 74), 24 atoms in the conventional cell
Cell: a = 5.597 Å, b = 5.639 Å, c = 7.749 Å
Ni ×4 at 0.0000 0.2500 0.8738; neighbours 4 O at 1.77–1.85 Å
Ni ×4 at 0.5000 0.0000 0.0000; neighbours 6 O at 1.85–1.87 Å
O ×8 at 0.0000 0.4962 0.2615; neighbours 2 Ni at 1.77–1.85 Å
O ×8 at 0.7796 0.2500 0.4977; neighbours 3 Ni at 1.85–1.87 Å
Volume 30.6 Å³ per formula unit, formation energy -0.427 eV/atom

### SmTe3
Space group Cmcm (No. 63), 16 atoms in the conventional cell
Cell: a = 4.318 Å, b = 25.527 Å, c = 4.320 Å
Sm ×4 at 0.0000 0.3309 0.2500; neighbours 9 Te at 3.19–3.31 Å, 4 Sm at 4.32 Å
Te ×4 at 0.0000 0.2048 0.2500; neighbours 5 Sm at 3.19–3.22 Å
Te ×4 at 0.5000 0.0706 0.2500; neighbours 4 Te at 3.05 Å, 2 Sm at 3.31 Å
Te ×4 at 0.0000 0.0708 0.7500; neighbours 4 Te at 3.05 Å, 2 Sm at 3.31 Å
Volume 119.0 Å³ per formula unit, formation energy -1.129 eV/atom

### CeNiGa
Space group P-62m (No. 189), 9 atoms in the conventional cell
Cell: a = 6.955 Å, c = 3.963 Å
Ce ×3 at 0.0000 0.5802 0.5000; neighbours 6 Ni at 2.88–4.03 Å, 6 Ga at 3.11–3.22 Å, 8 Ce at 3.61–5.06 Å
Ga ×3 at 0.2354 0.0000 0.0000; neighbours 4 Ni at 2.57–2.72 Å, 2 Ga at 2.84 Å, 6 Ce at 3.11–3.22 Å
Ni ×2 at 0.6667 0.3333 0.0000; neighbours 3 Ga at 2.72 Å, 6 Ce at 2.88 Å
Ni ×1 at 0.0000 0.0000 0.5000; neighbours 6 Ga at 2.57 Å, 6 Ce at 2.92–4.03 Å
Volume 55.3 Å³ per formula unit, formation energy -0.678 eV/atom

### BaCo4DyO7
Space group Cc (No. 9), 52 atoms in the conventional cell
Cell: a = 6.291 Å, b = 11.003 Å, c = 10.202 Å, β = 90.01 °
Ba ×4 at 0.5058 0.8380 0.0012; neighbours 12 O at 2.77–3.54 Å
Dy ×4 at 0.4995 0.8335 0.6288; neighbours 6 O at 2.22–2.34 Å
Co ×4 at 0.2475 0.5844 0.8116; neighbours 4 O at 1.93–1.99 Å
Co ×4 at 0.5139 0.6680 0.3112; neighbours 4 O at 1.94–1.99 Å
Co ×4 at 0.7551 0.5928 0.8091; neighbours 4 O at 1.93–2.00 Å
Co ×4 at 0.4905 0.5022 0.0572; neighbours 4 O at 1.86–1.90 Å
O ×4 at 0.2265 0.5590 0.0008; neighbours 2 Co at 1.87–1.95 Å, 1 Dy at 2.27 Å, 2 Ba at 2.80–3.54 Å
O ×4 at 0.4793 0.6593 0.5036; neighbours 2 Co at 1.86–1.98 Å, 1 Dy at 2.31 Å, 2 Ba at 2.98–3.31 Å
O ×4 at 0.7077 0.6053 0.0021; neighbours 2 Co at 1.86–2.00 Å, 1 Dy at 2.34 Å, 2 Ba at 2.86–3.49 Å
O ×4 at 0.0052 0.9987 0.2432; neighbours 4 Co at 1.90–1.99 Å
O ×4 at 0.7829 0.7494 0.7227; neighbours 2 Co at 1.94 Å, 1 Dy at 2.23 Å, 2 Ba at 2.83–3.47 Å
O ×4 at 0.4973 0.9966 0.2455; neighbours 2 Co at 1.93 Å, 1 Dy at 2.22 Å, 2 Ba at 3.04–3.18 Å
O ×4 at 0.2882 0.7565 0.7822; neighbours 2 Co at 1.93 Å, 1 Dy at 2.22 Å, 2 Ba at 2.77–3.53 Å
Volume 176.6 Å³ per formula unit, formation energy -2.024 eV/atom

# Relaxed crystal structures (±1.2 kcal/mol per atom)

### Li2Mn3B3O9
Space group P-1 (No. 2), 34 atoms in the conventional cell
Cell: a = 5.769 Å, b = 7.989 Å, c = 8.831 Å, α = 111.48 °, β = 101.92 °, γ = 103.07 °
Li ×2; neighbours 4 O at 1.82–1.99 Å
Li ×2; neighbours 4 O at 1.92–2.07 Å
Mn ×2; neighbours 5 O at 2.08–2.25 Å
Mn ×2; neighbours 5 O at 1.92–2.09 Å
Mn ×2; neighbours 6 O at 2.10–2.48 Å
B ×2; neighbours 3 O at 1.35–1.40 Å
B ×2; neighbours 3 O at 1.38 Å
B ×2; neighbours 3 O at 1.35–1.40 Å
O ×2; neighbours 1 B at 1.38 Å, 1 Li at 1.99 Å, 2 Mn at 2.08–2.48 Å
O ×2; neighbours 1 B at 1.38 Å, 1 Li at 1.90 Å, 2 Mn at 2.08–2.18 Å
O ×2; neighbours 1 B at 1.38 Å, 1 Li at 1.82 Å, 2 Mn at 2.10–2.13 Å
O ×2; neighbours 1 B at 1.35 Å, 1 Li at 1.85 Å, 1 Mn at 1.92 Å
O ×2; neighbours 1 B at 1.40 Å, 2 Mn at 1.96–2.25 Å, 1 Li at 2.07 Å
O ×2; neighbours 1 B at 1.38 Å, 1 Li at 1.94 Å, 2 Mn at 2.09–2.34 Å
O ×2; neighbours 1 B at 1.38 Å, 2 Mn at 1.93–2.11 Å
O ×2; neighbours 1 B at 1.40 Å, 2 Mn at 1.92–2.09 Å
O ×2; neighbours 1 B at 1.35 Å, 2 Li at 1.92–2.00 Å, 1 Mn at 2.13 Å
Volume 174.8 Å³ per formula unit, formation energy -951 kcal/mol

### Li3Co2C4O12
Space group P2_1 (No. 4), 42 atoms in the conventional cell
Cell: a = 7.415 Å, b = 9.422 Å, c = 7.551 Å, β = 106.79 °
Li ×2; neighbours 4 O at 1.94–2.01 Å
Li ×2; neighbours 4 O at 1.96–2.05 Å
Li ×2; neighbours 4 O at 1.84–1.93 Å
Co ×2; neighbours 5 O at 1.96–2.19 Å
Co ×2; neighbours 6 O at 1.92–2.09 Å
C ×2; neighbours 3 O at 1.25–1.33 Å
C ×2; neighbours 3 O at 1.24–1.30 Å
C ×2; neighbours 3 O at 1.28 Å
C ×2; neighbours 3 O at 1.27–1.29 Å
O ×2; neighbours 1 C at 1.27 Å, 1 Co at 1.96 Å
O ×2; neighbours 1 C at 1.33 Å, 2 Co at 1.92–2.19 Å
O ×2; neighbours 1 C at 1.25 Å, 2 Li at 1.96 Å
O ×2; neighbours 1 C at 1.30 Å, 1 Li at 1.99 Å, 1 Co at 2.09 Å
O ×2; neighbours 1 C at 1.30 Å, 1 Li at 2.05 Å, 1 Co at 2.05 Å
O ×2; neighbours 1 C at 1.24 Å, 2 Li at 1.84–2.04 Å
O ×2; neighbours 1 C at 1.28 Å, 1 Li at 1.91 Å, 1 Co at 1.97 Å
O ×2; neighbours 1 C at 1.28 Å, 1 Co at 1.97 Å, 1 Li at 1.97 Å
O ×2; neighbours 1 C at 1.28 Å, 1 Li at 1.94 Å, 1 Co at 2.01 Å
O ×2; neighbours 1 C at 1.29 Å, 1 Co at 1.98 Å, 1 Li at 2.01 Å
O ×2; neighbours 1 C at 1.29 Å, 1 Li at 1.93 Å, 1 Co at 2.00 Å
O ×2; neighbours 1 C at 1.27 Å, 1 Li at 1.92 Å, 1 Co at 2.09 Å
Volume 252.5 Å³ per formula unit, formation energy -791 kcal/mol

### Li3Co2Si2O8
Space group Pc (No. 7), 30 atoms in the conventional cell
Cell: a = 6.328 Å, b = 4.984 Å, c = 10.563 Å, β = 90.10 °
Li ×2; neighbours 4 O at 1.84–2.06 Å
Li ×2; neighbours 4 O at 1.95–2.07 Å
Li ×2; neighbours 4 O at 1.91–2.07 Å
Co ×2; neighbours 4 O at 1.91–1.98 Å
Co ×2; neighbours 4 O at 1.82–1.90 Å
Si ×2; neighbours 4 O at 1.60–1.67 Å
Si ×2; neighbours 4 O at 1.60–1.66 Å
O ×2; neighbours 1 Si at 1.60 Å, 1 Li at 1.92 Å, 1 Co at 1.96 Å
O ×2; neighbours 1 Si at 1.64 Å, 1 Co at 1.82 Å, 1 Li at 2.06 Å
O ×2; neighbours 1 Si at 1.63 Å, 2 Li at 1.92–1.95 Å, 1 Co at 1.98 Å
O ×2; neighbours 1 Si at 1.60 Å, 1 Li at 1.84 Å, 1 Co at 1.91 Å
O ×2; neighbours 1 Si at 1.67 Å, 1 Co at 1.90 Å, 2 Li at 2.06 Å
O ×2; neighbours 1 Si at 1.64 Å, 1 Co at 1.82 Å, 1 Li at 1.91 Å
O ×2; neighbours 1 Si at 1.63 Å, 1 Co at 1.98 Å, 2 Li at 2.00 Å
O ×2; neighbours 1 Si at 1.66 Å, 1 Co at 1.90 Å, 2 Li at 2.02–2.07 Å
Volume 166.6 Å³ per formula unit, formation energy -809 kcal/mol

### V2S3O12
Space group C2/c (No. 15), 68 atoms in the conventional cell
Cell: a = 12.579 Å, b = 7.860 Å, c = 8.605 Å, β = 113.44 °
V ×8; neighbours 6 O at 1.94–2.11 Å
S ×8; neighbours 4 O at 1.41–1.55 Å
S ×4; neighbours 4 O at 1.46 Å
O ×8; neighbours 1 S at 1.46 Å, 1 V at 1.97 Å
O ×8; neighbours 1 S at 1.41 Å
O ×8; neighbours 1 S at 1.48 Å, 1 V at 1.94 Å
O ×8; neighbours 1 S at 1.55 Å, 2 V at 2.04–2.11 Å
O ×8; neighbours 1 S at 1.46 Å, 1 V at 1.99 Å
O ×8; neighbours 1 S at 1.46 Å, 1 V at 1.98 Å
Volume 195.1 Å³ per formula unit, formation energy -710 kcal/mol

### Li2Fe3TiO8
Space group P-1 (No. 2), 28 atoms in the conventional cell
Cell: a = 5.857 Å, b = 5.859 Å, c = 10.169 Å, α = 73.64 °, β = 73.88 °, γ = 60.39 °
Li ×2; neighbours 4 O at 1.93–2.02 Å
Li ×2; neighbours 4 O at 1.95–1.99 Å
Ti ×1; neighbours 6 O at 1.93–2.00 Å
Ti ×1; neighbours 6 O at 1.93–2.00 Å
Fe ×1; neighbours 6 O at 1.86–2.10 Å
Fe ×1; neighbours 6 O at 1.99–2.03 Å
Fe ×2; neighbours 6 O at 1.99–2.05 Å
Fe ×1; neighbours 6 O at 1.99–2.03 Å
Fe ×1; neighbours 6 O at 1.87–2.06 Å
O ×2; neighbours 3 Fe at 1.86–2.03 Å, 1 Li at 2.00 Å
O ×2; neighbours 3 Fe at 1.87–2.03 Å, 1 Li at 1.99 Å
O ×2; neighbours 1 Ti at 1.93 Å, 1 Li at 1.96 Å, 2 Fe at 1.99–2.10 Å
O ×2; neighbours 2 Fe at 1.91–2.03 Å, 1 Ti at 2.00 Å, 1 Li at 2.02 Å
O ×2; neighbours 1 Li at 1.93 Å, 1 Ti at 1.95 Å, 2 Fe at 2.00–2.02 Å
O ×2; neighbours 1 Ti at 1.93 Å, 1 Li at 1.95 Å, 2 Fe at 2.00–2.06 Å
O ×2; neighbours 2 Fe at 1.88–2.05 Å, 1 Li at 1.99 Å, 1 Ti at 2.00 Å
O ×2; neighbours 1 Li at 1.95 Å, 1 Ti at 1.95 Å, 2 Fe at 1.99 Å
Volume 143.5 Å³ per formula unit, formation energy -673 kcal/mol

### ErPdBi
Space group F-43m (No. 216), 12 atoms in the conventional cell
Cell: a = 6.724 Å
Er ×4; neighbours 4 Bi at 2.91 Å, 6 Pd at 3.36 Å
Bi ×4; neighbours 4 Pd at 2.91 Å, 4 Er at 2.91 Å
Pd ×4; neighbours 4 Bi at 2.91 Å, 6 Er at 3.36 Å
Volume 76.0 Å³ per formula unit, formation energy -41 kcal/mol
Same arrangement of atoms: HfRhSb, TiNiSn, HfNiPb, MnPtSb